# Crystal structures (calculated, ±0.7 kcal/mol per atom)

### LuS2
Space group P4/nmm (No. 129), 6 atoms in the conventional cell, origin choice 2
Cell: a = 3.778 Å, c = 7.723 Å
Lu ×2 at 0.2500 0.2500 0.7264; neighbours 9 S at 2.76–2.83 Å
S ×2 at 0.2500 0.2500 0.3687; neighbours 5 Lu at 2.76 Å
S ×2 at 0.2500 0.7500 0.0000; neighbours 4 Lu at 2.83 Å
Volume 55.1 Å³ per formula unit, formation energy -129 kcal/mol
Same arrangement of atoms: PrSe2, PmSe2, SmS2, YbS2

---

### Lu2S3
Space group I-42d (No. 122), 80 atoms in the conventional cell
Cell: a = 8.128 Å, c = 24.318 Å
Lu ×16 at 0.1400 0.2620 0.9618; neighbours 8 S at 2.64–3.16 Å
Lu ×8 at 0.5000 0.0000 0.9141; neighbours 8 S at 2.67–2.98 Å
Lu ×8 at 0.2500 0.6166 0.8750; neighbours 8 S at 2.68–3.05 Å
S ×16 at 0.8168 0.0613 0.9351; neighbours 6 Lu at 2.67–3.16 Å
S ×16 at 0.4319 0.3149 0.8931; neighbours 5 Lu at 2.65–2.93 Å
S ×16 at 0.3223 0.5785 0.7679; neighbours 5 Lu at 2.64–2.98 Å
Volume 100.4 Å³ per formula unit, formation energy -264 kcal/mol
Same arrangement of atoms: La2S3, Lu2Se3, Pm2Se3, Y2Se3

---

### Sm4Lu11S22
Space group C2/m (No. 12), 74 atoms in the conventional cell
Cell: a = 38.359 Å, b = 3.863 Å, c = 11.121 Å, β = 91.38 °
Sm ×4 at 0.3949 0.5000 0.9878; neighbours 8 S at 2.84–2.98 Å
Sm ×4 at 0.1325 0.5000 0.6510; neighbours 8 S at 2.84–3.33 Å
Lu ×4 at 0.2020 0.0000 0.9412; neighbours 7 S at 2.64–2.82 Å
Lu ×4 at 0.0386 0.5000 0.7298; neighbours 6 S at 2.58–2.71 Å
Lu ×4 at 0.3421 0.0000 0.6986; neighbours 6 S at 2.59–2.73 Å
Lu ×4 at 0.2355 0.5000 0.6475; neighbours 6 S at 2.60–2.71 Å
Lu ×4 at 0.4300 0.5000 0.6402; neighbours 6 S at 2.60–2.71 Å
Lu ×2 at 0.0000 0.0000 0.0000; neighbours 6 S at 2.67–2.69 Å
S ×4 at 0.4120 0.5000 0.2454; neighbours 2 Lu at 2.71 Å, 3 Sm at 2.84–2.92 Å
S ×4 at 0.3117 0.5000 0.3090; neighbours 3 Lu at 2.70–2.82 Å, 2 Sm at 2.91 Å
S ×4 at 0.2201 0.5000 0.4085; neighbours 4 Lu at 2.64–2.71 Å
S ×4 at 0.0555 0.5000 0.5065; neighbours 3 Lu at 2.58–2.60 Å, 1 Sm at 3.33 Å
S ×4 at 0.3650 0.5000 0.5462; neighbours 3 Lu at 2.68–2.73 Å, 2 Sm at 2.93 Å
S ×4 at 0.4069 0.0000 0.7893; neighbours 3 Lu at 2.66–2.71 Å, 2 Sm at 2.98 Å
S ×4 at 0.0469 0.5000 0.9702; neighbours 3 Lu at 2.67–2.69 Å, 2 Sm at 2.98 Å
S ×4 at 0.1492 0.5000 0.9072; neighbours 2 Lu at 2.82 Å, 3 Sm at 2.84–2.91 Å
S ×4 at 0.3312 0.5000 0.8486; neighbours 3 Lu at 2.59–2.69 Å, 1 Sm at 2.86 Å
S ×4 at 0.4922 0.5000 0.7593; neighbours 4 Lu at 2.65–2.70 Å
S ×4 at 0.2450 0.5000 0.8800; neighbours 4 Lu at 2.60–2.81 Å
Volume 823.7 Å³ per formula unit, formation energy -2038 kcal/mol

# Crystal structures (±5 kJ/mol per atom)

### LuSb
Space group Fm-3m (No. 225), 8 atoms in the conventional cell
Cell: a = 6.027 Å
Lu ×4 at 0.5000 0.0000 0.0000; neighbours 6 Sb at 3.01 Å, 12 Lu at 4.26 Å
Sb ×4 at 0.0000 0.0000 0.0000; neighbours 6 Lu at 3.01 Å
Volume 54.7 Å³ per formula unit, formation energy -239 kJ/mol

### LuSb3
Space group P6_3/mmc (No. 194), 8 atoms in the conventional cell
Cell: a = 6.442 Å, c = 5.697 Å
Lu ×2 at 0.3333 0.6667 0.7500; neighbours 12 Sb at 3.22–3.35 Å
Sb ×6 at 0.1757 0.3514 0.2500; neighbours 2 Sb at 3.05 Å, 4 Lu at 3.22–3.35 Å
Volume 102.4 Å³ per formula unit, formation energy -137 kJ/mol